# Crystal structure (calculated, ±3 kJ/mol per atom)

AgCrZrS4
Space group Pnma (No. 62), 28 atoms in the conventional cell
Cell: a = 12.149 Å, b = 3.600 Å, c = 12.038 Å
Zr ×4 at 0.1650 0.7500 0.7034; neighbours 6 S at 2.49–2.71 Å
Cr ×4 at 0.0998 0.7500 0.0743; neighbours 6 S at 2.39–2.46 Å
Ag ×4 at 0.1292 0.2500 0.4122; neighbours 7 S at 2.64–2.91 Å
S ×4 at 0.0519 0.2500 0.6173; neighbours 2 Zr at 2.49 Å, 3 Ag at 2.64–2.86 Å
S ×4 at 0.0310 0.7500 0.8835; neighbours 3 Cr at 2.44 Å, 1 Zr at 2.71 Å
S ×4 at 0.1925 0.7500 0.2563; neighbours 1 Cr at 2.46 Å, 2 Zr at 2.58 Å, 2 Ag at 2.71 Å
S ×4 at 0.2203 0.2500 0.0257; neighbours 2 Cr at 2.39 Å, 1 Zr at 2.55 Å, 2 Ag at 2.91 Å
Volume 131.6 Å³ per formula unit, formation energy -703 kJ/mol